# Relaxed crystal structure (computed, machine-learned potential, ±3 kJ/mol per atom)

KAg2MgSbS4
Space group Cm (No. 8), 18 atoms in the conventional cell
Cell: a = 8.303 Å, b = 9.249 Å, c = 6.358 Å, β = 105.60 °
K ×2 at 0.4848 0.5000 0.8607
Mg ×2 at 0.7258 0.5000 0.4890
Ag ×4 at 0.9404 0.7551 0.4516
Sb ×2 at 0.0110 0.5000 0.9560
S ×2 at 0.4403 0.5000 0.3120
S ×4 at 0.8154 0.3108 0.7785
S ×2 at 0.9664 0.5000 0.3222
Volume 235.1 Å³ per formula unit, formation energy -578 kJ/mol